## Crystal structures (calculated, ±1.5 kcal/mol per atom)

### CeGaO3
Space group R3m (No. 160), 15 atoms in the conventional cell
Cell: a = 6.122 Å, c = 7.970 Å
Ce ×3 at 0.3333 0.6667 0.1560; neighbours 6 O at 2.15–2.40 Å
Ga ×3 at 0.3333 0.6667 0.5240; neighbours 3 O at 1.92 Å
O ×9 at 0.9607 0.4804 0.0511; neighbours 1 Ga at 1.92 Å, 2 Ce at 2.15–2.40 Å
Volume 86.2 Å³ per formula unit, formation energy -282 kcal/mol
Same arrangement of atoms: AlSnO3, FeAsO3, NdBiO3, CoTeO3

---

### KSmTiSnO6
Space group F-43m (No. 216), 40 atoms in the conventional cell
Cell: a = 7.864 Å
K ×4 at 0.5000 0.5000 0.5000; neighbours 12 O at 2.78 Å
Sm ×4 at 0.0000 0.0000 0.0000; neighbours 12 O at 2.78 Å
Ti ×4 at 0.2500 0.7500 0.2500; neighbours 6 O at 1.92 Å
Sn ×4 at 0.2500 0.2500 0.2500; neighbours 6 O at 2.01 Å
O ×24 at 0.0054 0.7500 0.2500; neighbours 1 Ti at 1.92 Å, 1 Sn at 2.01 Å, 2 K at 2.78 Å, 2 Sm at 2.78 Å
Volume 121.6 Å³ per formula unit, formation energy -636 kcal/mol
Same arrangement of atoms: NaCaLaWO6, NaCaZrNbO6, SrCaEuSbO6, BaTbEuBiO6

---

### Al2O3
Space group P1 (No. 1), 40 atoms in the conventional cell
Cell: a = 5.526 Å, b = 5.542 Å, c = 13.731 Å, α = 84.48 °, β = 85.07 °, γ = 60.76 °
Al ×1 at 0.9428 0.9109 0.8551; neighbours 6 O at 1.85–2.01 Å
Al ×1 at 0.4295 0.8948 0.9952; neighbours 6 O at 1.80–2.03 Å
Al ×1 at 0.4404 0.4320 0.8380; neighbours 6 O at 1.80–2.00 Å
Al ×1 at 0.5207 0.4746 0.4619; neighbours 4 O at 1.73–1.82 Å
Al ×1 at 0.1655 0.6074 0.6501; neighbours 4 O at 1.71–1.82 Å
Al ×1 at 0.1764 0.1263 0.5332; neighbours 4 O at 1.69–1.83 Å
Al ×1 at 0.4550 0.9377 0.7248; neighbours 4 O at 1.73–1.82 Å
Al ×1 at 0.7953 0.2939 0.6801; neighbours 6 O at 1.79–2.12 Å
Al ×1 at 0.9130 0.8676 0.1329; neighbours 4 O at 1.74–1.83 Å
Al ×1 at 0.0293 0.5082 0.3381; neighbours 6 O at 1.86–1.93 Å
Al ×1 at 0.5440 0.5328 0.2159; neighbours 4 O at 1.73–1.84 Å
Al ×1 at 0.7918 0.8352 0.5036; neighbours 6 O at 1.78–2.19 Å
Al ×1 at 0.0257 0.0026 0.3378; neighbours 6 O at 1.85–1.95 Å
Al ×1 at 0.2425 0.1868 0.1794; neighbours 6 O at 1.79–2.01 Å
Al ×1 at 0.4254 0.3920 0.0180; neighbours 6 O at 1.82–1.95 Å
Al ×1 at 0.9231 0.4032 0.9914; neighbours 6 O at 1.80–2.01 Å
O ×1 at 0.7661 0.7487 0.9333; neighbours 3 Al at 1.80–1.85 Å
O ×1 at 0.6092 0.5848 0.7543; neighbours 3 Al at 1.73–1.82 Å
O ×1 at 0.2796 0.7215 0.9276; neighbours 4 Al at 1.88–1.95 Å
O ×1 at 0.7427 0.2543 0.9265; neighbours 4 Al at 1.89–1.98 Å
O ×1 at 0.1211 0.6073 0.7748; neighbours 3 Al at 1.71–1.89 Å
O ×1 at 0.4975 0.4455 0.5929; neighbours 3 Al at 1.75–1.91 Å
O ×1 at 0.6257 0.1126 0.7654; neighbours 4 Al at 1.80–2.01 Å
O ×1 at 0.1641 0.6663 0.4246; neighbours 4 Al at 1.82–2.05 Å
O ×1 at 0.9932 0.4489 0.5956; neighbours 4 Al at 1.82–2.19 Å
O ×1 at 0.2803 0.2499 0.9355; neighbours 4 Al at 1.85–2.00 Å
O ×1 at 0.0991 0.0870 0.7571; neighbours 3 Al at 1.75–1.97 Å
O ×1 at 0.4914 0.9557 0.5917; neighbours 3 Al at 1.75–1.84 Å
O ×1 at 0.7117 0.6428 0.4266; neighbours 3 Al at 1.73–1.91 Å
O ×1 at 0.8952 0.8388 0.2605; neighbours 3 Al at 1.74–1.86 Å
O ×1 at 0.1667 0.1688 0.4098; neighbours 3 Al at 1.69–1.86 Å
O ×1 at 0.5598 0.0564 0.0926; neighbours 4 Al at 1.81–2.03 Å
O ×1 at 0.3456 0.8684 0.2515; neighbours 3 Al at 1.73–1.90 Å
O ×1 at 0.9874 0.9513 0.5908; neighbours 4 Al at 1.81–2.12 Å
O ×1 at 0.7095 0.1386 0.4250; neighbours 3 Al at 1.73–1.89 Å
O ×1 at 0.8930 0.3417 0.2554; neighbours 4 Al at 1.79–1.94 Å
O ×1 at 0.0884 0.0596 0.0801; neighbours 4 Al at 1.83–2.01 Å
O ×1 at 0.5822 0.5515 0.0812; neighbours 4 Al at 1.82–2.01 Å
O ×1 at 0.3508 0.3678 0.2529; neighbours 3 Al at 1.73–1.90 Å
O ×1 at 0.0886 0.5215 0.0893; neighbours 4 Al at 1.81–2.01 Å
Volume 45.6 Å³ per formula unit, formation energy -391 kcal/mol

---

### NaCa9Ti9TaSi10O50
Space group P1 (No. 1), 80 atoms in the conventional cell
Cell: a = 5.432 Å, b = 7.428 Å, c = 24.082 Å, α = 81.63 °, β = 87.61 °, γ = 72.63 °
Na: neighbours 7 O at 2.25–2.96 Å
Ca: neighbours 7 to 8 O at 2.25–3.14 Å
Ta: neighbours 6 O at 1.83–2.03 Å
Ti: neighbours 6 O at 1.75–2.04 Å
Si: neighbours 4 O at 1.62–1.64 Å
O: neighbours 0 to 1 Si at 1.62–1.64 Å, 0 to 2 Ti at 1.75–2.04 Å, 0 to 1 Na at 2.25–2.96 Å, 0 to 2 Ca at 2.25–3.14 Å, 0 to 1 Ta at 1.83–2.03 Å
Volume 917.5 Å³ per formula unit, formation energy -6181 kcal/mol

---

### Pa3Al
Space group I4/mmm (No. 139), 8 atoms in the conventional cell
Cell: a = 4.516 Å, c = 9.094 Å
Pa ×4 at 0.5000 0.0000 0.7500; neighbours 14 Pa at 3.19–4.55 Å, 4 Al at 3.20 Å
Pa ×2 at 0.5000 0.5000 0.0000; neighbours 4 Al at 3.19 Å, 12 Pa at 3.20–4.52 Å
Al ×2 at 0.0000 0.0000 0.0000; neighbours 12 Pa at 3.19 Å
Volume 92.7 Å³ per formula unit, formation energy -16 kcal/mol
Same arrangement of atoms: Ce3Cr, Sm3Hg, Nd3Hf, Ce3Zn

---

### Na2BeCl4
Space group Pnma (No. 62), 28 atoms in the conventional cell
Cell: a = 13.249 Å, b = 7.958 Å, c = 6.036 Å
Na ×4 at 0.2729 0.2500 0.0174; neighbours 6 Cl at 2.73–2.81 Å
Na ×4 at 0.5000 0.0000 0.5000; neighbours 6 Cl at 2.71–2.82 Å
Be ×4 at 0.0930 0.2500 0.5943; neighbours 4 Cl at 2.01–2.04 Å
Cl ×4 at 0.0926 0.2500 0.2620; neighbours 1 Be at 2.01 Å, 3 Na at 2.81 Å
Cl ×4 at 0.4491 0.2500 0.7835; neighbours 1 Be at 2.04 Å, 3 Na at 2.71–2.73 Å
Cl ×8 at 0.1642 0.0453 0.7220; neighbours 1 Be at 2.03 Å, 3 Na at 2.77–2.81 Å
Volume 159.1 Å³ per formula unit, formation energy -320 kcal/mol

---

### Na5Al4P5SO24
Space group P1 (No. 1), 117 atoms in the conventional cell
Cell: a = 8.396 Å, b = 8.415 Å, c = 21.092 Å, α = 89.97 °, β = 89.93 °, γ = 60.10 °
Na: neighbours 6 to 8 O at 2.25–3.04 Å
Al: neighbours 6 O at 1.80–2.10 Å
P: neighbours 4 O at 1.51–1.56 Å
S: neighbours 4 O at 1.45–1.48 Å
O: neighbours 0 to 1 S at 1.45–1.48 Å, 1 Al at 1.80–2.10 Å, 0 to 1 P at 1.51–1.56 Å, 0 to 3 Na at 2.25–3.04 Å
Volume 430.6 Å³ per formula unit, formation energy -2466 kcal/mol

---

### ZrNi3
Space group P6_3/mmc (No. 194), 8 atoms in the conventional cell
Cell: a = 5.287 Å, c = 4.281 Å
Zr ×2 at 0.6667 0.3333 0.7500; neighbours 12 Ni at 2.65–2.69 Å, 8 Zr at 3.73–4.28 Å
Ni ×6 at 0.1561 0.3123 0.7500; neighbours 8 Ni at 2.48–2.81 Å, 4 Zr at 2.65–2.69 Å
Volume 51.8 Å³ per formula unit, formation energy -44 kcal/mol